## Crystal structures (computed, from a machine-learned potential, ±3 kJ/mol per atom)

Li2SnP5O15
Space group P2_1/m (No. 11), 46 atoms in the conventional cell
Cell: a = 5.284 Å, b = 14.543 Å, c = 7.962 Å, β = 98.38 °
Li ×4 at 0.3701 0.8441 0.8378; neighbours 4 O at 1.84–2.19 Å
Sn ×2 at 0.0000 0.0000 0.5000; neighbours 6 O at 2.16–2.29 Å
P ×4 at 0.5058 0.3515 0.5219; neighbours 4 O at 1.49–1.58 Å
P ×4 at 0.1765 0.9045 0.1512; neighbours 4 O at 1.46–1.61 Å
P ×2 at 0.0927 0.2500 0.0278; neighbours 4 O at 1.48–1.61 Å
O ×2 at 0.4675 0.7500 0.5447; neighbours 2 P at 1.58 Å
O ×4 at 0.3175 0.9227 0.0103; neighbours 1 P at 1.46 Å, 1 Li at 1.84 Å
O ×2 at 0.3648 0.2500 0.1054; neighbours 1 P at 1.48 Å, 2 Li at 1.96 Å
O ×4 at 0.3524 0.8440 0.2927; neighbours 2 P at 1.56–1.61 Å
O ×4 at 0.3499 0.9097 0.5889; neighbours 1 P at 1.51 Å, 1 Li at 2.19 Å, 1 Sn at 2.29 Å
O ×4 at 0.2305 0.3735 0.5217; neighbours 1 P at 1.49 Å, 1 Sn at 2.20 Å
O ×4 at 0.9446 0.8353 0.1014; neighbours 2 P at 1.59 Å
O ×4 at 0.0787 0.9841 0.2432; neighbours 1 P at 1.50 Å, 1 Sn at 2.16 Å
O ×2 at 0.1096 0.7500 0.8611; neighbours 1 P at 1.48 Å, 2 Li at 1.97 Å
Volume 302.7 Å³ per formula unit, formation energy -5172 kJ/mol

LiSn2P5O16
Space group Pc (No. 7), 48 atoms in the conventional cell
Cell: a = 7.279 Å, b = 10.708 Å, c = 10.353 Å, β = 109.69 °
Li ×2 at 0.1430 0.0444 0.0079; neighbours 2 O at 1.79–1.83 Å
Sn ×2 at 0.6247 0.1381 0.4669; neighbours 4 O at 2.14–2.61 Å
Sn ×2 at 0.0771 0.3998 0.8440; neighbours 6 O at 1.99–2.06 Å
P ×2 at 0.4084 0.8073 0.3966; neighbours 4 O at 1.48–1.60 Å
P ×2 at 0.4767 0.4316 0.4935; neighbours 4 O at 1.48–1.60 Å
P ×2 at 0.4236 0.3448 0.1207; neighbours 4 O at 1.45–1.61 Å
P ×2 at 0.7752 0.8398 0.3182; neighbours 4 O at 1.49–1.62 Å
P ×2 at 0.8803 0.4050 0.5096; neighbours 4 O at 1.50–1.60 Å
O ×2 at 0.2051 0.3395 0.0435; neighbours 1 P at 1.52 Å, 1 Sn at 2.06 Å
O ×2 at 0.5529 0.8309 0.3192; neighbours 2 P at 1.54–1.62 Å
O ×2 at 0.7494 0.0985 0.6827; neighbours 1 P at 1.50 Å, 1 Sn at 2.15 Å
O ×2 at 0.4969 0.2874 0.2558; neighbours 1 P at 1.45 Å, 1 Sn at 2.61 Å
O ×2 at 0.6689 0.4676 0.4658; neighbours 2 P at 1.57–1.60 Å
O ×2 at 0.4911 0.4868 0.1261; neighbours 2 P at 1.59 Å
O ×2 at 0.4750 0.7021 0.0302; neighbours 1 P at 1.48 Å, 1 Sn at 2.24 Å
O ×2 at 0.5230 0.2860 0.0171; neighbours 2 P at 1.60 Å
O ×2 at 0.9599 0.5484 0.9016; neighbours 1 P at 1.51 Å, 1 Sn at 1.99 Å
O ×2 at 0.8911 0.9134 0.4406; neighbours 1 P at 1.49 Å, 1 Li at 1.79 Å
O ×2 at 0.8631 0.2658 0.5085; neighbours 1 P at 1.50 Å, 1 Sn at 2.14 Å
O ×2 at 0.9915 0.4585 0.6502; neighbours 1 P at 1.52 Å, 1 Sn at 1.99 Å
O ×2 at 0.8382 0.7025 0.3218; neighbours 1 P at 1.54 Å, 1 Sn at 2.00 Å
O ×2 at 0.2364 0.2617 0.7968; neighbours 1 P at 1.52 Å, 1 Sn at 2.04 Å
O ×2 at 0.3135 0.5160 0.8752; neighbours 1 P at 1.50 Å, 1 Sn at 2.06 Å
O ×2 at 0.3545 0.0779 0.9556; neighbours 1 P at 1.48 Å, 1 Li at 1.83 Å
Volume 379.9 Å³ per formula unit, formation energy -5332 kJ/mol

Li10SnP2O12
Space group P1 (No. 1), 50 atoms in the conventional cell
Cell: a = 6.858 Å, b = 7.044 Å, c = 10.430 Å, α = 89.95 °, β = 89.89 °, γ = 89.91 °
Li ×1 at 0.7084 0.8428 0.0951; neighbours 4 O at 1.92–2.06 Å
Li ×1 at 0.6704 0.7863 0.6004; neighbours 4 O at 1.85–2.39 Å
Li ×1 at 0.9769 0.5883 0.4360; neighbours 5 O at 1.94–2.27 Å
Li ×1 at 0.9727 0.1436 0.9245; neighbours 4 O at 1.99–2.18 Å
Li ×1 at 0.2472 0.3104 0.7932; neighbours 3 O at 1.86–1.90 Å
Li ×1 at 0.5353 0.5240 0.7556; neighbours 5 O at 1.96–2.30 Å
Li ×1 at 0.9854 0.0854 0.2551; neighbours 5 O at 1.95–2.26 Å
Li ×1 at 0.7502 0.2379 0.6906; neighbours 4 O at 1.85–2.18 Å
Li ×1 at 0.2243 0.7816 0.6539; neighbours 4 O at 1.87–2.05 Å
Li ×1 at 0.4756 0.4908 0.2511; neighbours 5 O at 1.97–2.36 Å
Li ×1 at 0.4388 0.0834 0.5707; neighbours 5 O at 1.91–2.48 Å
Li ×1 at 0.2461 0.8500 0.0994; neighbours 4 O at 1.90–2.01 Å
Li ×1 at 0.7095 0.1893 0.0836; neighbours 4 O at 1.88–1.99 Å
Li ×1 at 0.1548 0.7292 0.9077; neighbours 4 O at 1.89–2.10 Å
Li ×1 at 0.7283 0.7916 0.3401; neighbours 4 O at 1.84–2.02 Å
Li ×1 at 0.2564 0.1906 0.0835; neighbours 4 O at 1.89–2.03 Å
Li ×1 at 0.8253 0.7373 0.9048; neighbours 4 O at 1.86–2.04 Å
Li ×1 at 0.7279 0.3475 0.4262; neighbours 4 O at 1.91–2.25 Å
Li ×1 at 0.2355 0.7861 0.3609; neighbours 4 O at 1.86–2.12 Å
Li ×1 at 0.2240 0.3543 0.4368; neighbours 4 O at 1.93–2.04 Å
Sn ×1 at 0.4883 0.0036 0.8430; neighbours 4 O at 1.94–1.97 Å
Sn ×1 at 0.9827 0.5102 0.1780; neighbours 4 O at 1.95–1.98 Å
P ×1 at 0.9792 0.0335 0.5048; neighbours 4 O at 1.52–1.56 Å
P ×1 at 0.4843 0.5163 0.0014; neighbours 4 O at 1.52–1.54 Å
P ×1 at 0.4806 0.0427 0.3181; neighbours 4 O at 1.54 Å
P ×1 at 0.9753 0.5181 0.6816; neighbours 4 O at 1.53–1.56 Å
O ×1 at 0.1676 0.0219 0.5803; neighbours 1 P at 1.52 Å, 2 Li at 1.90–1.91 Å
O ×1 at 0.7949 0.0284 0.5871; neighbours 1 P at 1.53 Å, 3 Li at 1.85–2.48 Å
O ×1 at 0.4839 0.3418 0.0910; neighbours 1 P at 1.54 Å, 3 Li at 1.88–1.97 Å
O ×1 at 0.4713 0.6940 0.0872; neighbours 1 P at 1.54 Å, 3 Li at 1.90–2.23 Å
O ×1 at 0.6696 0.5223 0.9213; neighbours 1 P at 1.52 Å, 2 Li at 1.86–1.96 Å
O ×1 at 0.3067 0.5057 0.9125; neighbours 1 P at 1.53 Å, 3 Li at 1.89–2.27 Å
O ×1 at 0.9768 0.2144 0.4208; neighbours 1 P at 1.55 Å, 3 Li at 1.95–1.97 Å
O ×1 at 0.9722 0.8614 0.4106; neighbours 1 P at 1.56 Å, 4 Li at 1.89–2.26 Å
O ×1 at 0.2431 0.0110 0.9397; neighbours 1 Sn at 1.96 Å, 4 Li at 1.96–2.10 Å
O ×1 at 0.7264 0.9985 0.9438; neighbours 4 Li at 1.92–2.00 Å, 1 Sn at 1.94 Å
O ×1 at 0.4777 0.2306 0.3934; neighbours 1 P at 1.54 Å, 4 Li at 1.94–2.36 Å
O ×1 at 0.4877 0.8766 0.4155; neighbours 1 P at 1.55 Å, 4 Li at 1.92–2.39 Å
O ×1 at 0.7803 0.5187 0.6047; neighbours 1 P at 1.56 Å, 5 Li at 2.03–2.30 Å
O ×1 at 0.1453 0.5282 0.5844; neighbours 1 P at 1.54 Å, 3 Li at 1.98–2.04 Å
O ×1 at 0.9831 0.2555 0.1058; neighbours 4 Li at 1.94–2.05 Å, 1 Sn at 1.95 Å
O ×1 at 0.9851 0.7358 0.0698; neighbours 1 Sn at 1.95 Å, 4 Li at 1.99–2.06 Å
O ×1 at 0.6650 0.0232 0.2342; neighbours 1 P at 1.54 Å, 4 Li at 1.95–2.25 Å
O ×1 at 0.2923 0.0203 0.2392; neighbours 1 P at 1.54 Å, 4 Li at 1.92–2.16 Å
O ×1 at 0.4752 0.7931 0.7226; neighbours 3 Li at 1.85–1.97 Å, 1 Sn at 1.95 Å
O ×1 at 0.4870 0.2273 0.7304; neighbours 4 Li at 1.85–2.13 Å, 1 Sn at 1.97 Å
O ×1 at 0.1959 0.5400 0.3023; neighbours 4 Li at 1.86–2.08 Å, 1 Sn at 1.97 Å
O ×1 at 0.7632 0.5397 0.2995; neighbours 4 Li at 1.84–2.07 Å, 1 Sn at 1.98 Å
O ×1 at 0.9911 0.6981 0.7632; neighbours 1 P at 1.53 Å, 3 Li at 1.88–2.05 Å
O ×1 at 0.9825 0.3360 0.7612; neighbours 1 P at 1.53 Å, 3 Li at 1.86–2.18 Å
Volume 252.0 Å³ per formula unit, formation energy -5831 kJ/mol

LiSnP4O12
Space group P2_1/c (No. 14), 72 atoms in the conventional cell
Cell: a = 7.272 Å, b = 8.722 Å, c = 16.003 Å, β = 110.38 °
Li ×4 at 0.0888 0.0904 0.0718; neighbours 3 O at 1.93–1.94 Å
Sn ×4 at 0.6501 0.1660 0.6369; neighbours 6 O at 2.09–2.39 Å
P ×4 at 0.6517 0.7814 0.5798; neighbours 4 O at 1.49–1.60 Å
P ×4 at 0.3286 0.5374 0.2160; neighbours 4 O at 1.48–1.59 Å
P ×4 at 0.2421 0.7379 0.0560; neighbours 4 O at 1.48–1.60 Å
P ×4 at 0.9497 0.5532 0.6973; neighbours 4 O at 1.47–1.59 Å
O ×4 at 0.1189 0.8778 0.0422; neighbours 1 P at 1.48 Å, 2 Li at 1.94 Å
O ×4 at 0.2120 0.6422 0.1345; neighbours 2 P at 1.58 Å
O ×4 at 0.8495 0.5517 0.7708; neighbours 2 P at 1.58 Å
O ×4 at 0.6197 0.7909 0.4825; neighbours 1 P at 1.49 Å, 1 Sn at 2.24 Å
O ×4 at 0.4354 0.6282 0.2970; neighbours 1 P at 1.49 Å, 1 Sn at 2.28 Å
O ×4 at 0.5334 0.2918 0.4032; neighbours 2 P at 1.60 Å
O ×4 at 0.7098 0.9234 0.6344; neighbours 1 P at 1.49 Å, 1 Sn at 2.16 Å
O ×4 at 0.5580 0.9201 0.3128; neighbours 1 P at 1.48 Å, 1 Sn at 2.09 Å
O ×4 at 0.8043 0.6506 0.6178; neighbours 2 P at 1.56–1.59 Å
O ×4 at 0.8671 0.1449 0.7636; neighbours 1 P at 1.49 Å, 1 Sn at 2.10 Å
O ×4 at 0.9649 0.4008 0.6604; neighbours 1 P at 1.47 Å, 1 Li at 1.93 Å
O ×4 at 0.7834 0.1343 0.5208; neighbours 1 P at 1.48 Å, 1 Sn at 2.39 Å
Volume 237.9 Å³ per formula unit, formation energy -3936 kJ/mol

LiSnP3O9
Space group P-6c2 (No. 188), 28 atoms in the conventional cell
Cell: a = 6.471 Å, c = 9.813 Å
Li ×2 at 0.0000 0.0000 0.5000; neighbours 6 O at 2.17 Å
Sn ×2 at 0.6667 0.3333 0.5000; neighbours 6 O at 2.52 Å
P ×6 at 0.6114 0.9131 0.2500; neighbours 4 O at 1.49–1.59 Å
O ×6 at 0.3587 0.4589 0.7500; neighbours 2 P at 1.58 Å
O ×12 at 0.7316 0.0265 0.1195; neighbours 1 P at 1.49 Å, 1 Li at 2.17 Å, 1 Sn at 2.52 Å
Volume 177.9 Å³ per formula unit, formation energy -3123 kJ/mol

LiSnP3O9
Space group P2_12_12_1 (No. 19), 56 atoms in the conventional cell
Cell: a = 7.558 Å, b = 10.949 Å, c = 11.339 Å
Li ×4 at 0.8036 0.9262 0.5690; neighbours 3 O at 1.81–1.86 Å
Sn ×4 at 0.2627 0.7228 0.1145; neighbours 3 O at 2.12–2.16 Å
P ×4 at 0.2070 0.5763 0.7071; neighbours 4 O at 1.47–1.61 Å
P ×4 at 0.1333 0.9973 0.6943; neighbours 4 O at 1.47–1.60 Å
P ×4 at 0.2057 0.2039 0.3346; neighbours 4 O at 1.48–1.57 Å
O ×4 at 0.0036 0.0820 0.7698; neighbours 2 P at 1.60–1.61 Å
O ×4 at 0.0136 0.2026 0.3618; neighbours 1 P at 1.48 Å, 1 Sn at 2.12 Å
O ×4 at 0.2382 0.9286 0.7975; neighbours 2 P at 1.57–1.60 Å
O ×4 at 0.2360 0.9169 0.1391; neighbours 1 P at 1.50 Å, 1 Sn at 2.15 Å
O ×4 at 0.2452 0.2812 0.2211; neighbours 2 P at 1.57–1.61 Å
O ×4 at 0.2366 0.5456 0.5821; neighbours 1 P at 1.47 Å, 1 Li at 1.81 Å
O ×4 at 0.2940 0.5042 0.8005; neighbours 1 P at 1.48 Å, 1 Li at 1.86 Å
O ×4 at 0.0369 0.9103 0.6197; neighbours 1 P at 1.47 Å, 1 Li at 1.86 Å
O ×4 at 0.1786 0.7533 0.9345; neighbours 1 P at 1.51 Å, 1 Sn at 2.16 Å
Volume 234.6 Å³ per formula unit, formation energy -3115 kJ/mol

LiSn2P3O10
Space group P2_1 (No. 4), 32 atoms in the conventional cell
Cell: a = 5.408 Å, b = 9.054 Å, c = 9.342 Å, β = 93.82 °
Li ×2 at 0.1801 0.0532 0.9872; neighbours 4 O at 1.89–2.16 Å
Sn ×2 at 0.8745 0.4426 0.6845; neighbours 4 O at 2.08–2.37 Å
Sn ×2 at 0.0989 0.5399 0.3304; neighbours 4 O at 2.07–2.82 Å
P ×2 at 0.1629 0.7481 0.8295; neighbours 4 O at 1.49–1.58 Å
P ×2 at 0.4934 0.7483 0.5868; neighbours 4 O at 1.50–1.63 Å
P ×2 at 0.4391 0.7417 0.1042; neighbours 4 O at 1.48–1.63 Å
O ×2 at 0.3700 0.1030 0.3991; neighbours 1 P at 1.51 Å, 1 Sn at 2.08 Å
O ×2 at 0.7461 0.1300 0.8461; neighbours 1 P at 1.52 Å, 1 Sn at 2.07 Å
O ×2 at 0.3770 0.3763 0.3365; neighbours 1 P at 1.51 Å, 1 Sn at 2.11 Å
O ×2 at 0.5928 0.2293 0.0704; neighbours 2 P at 1.58–1.63 Å
O ×2 at 0.7035 0.7047 0.1370; neighbours 1 P at 1.48 Å, 1 Li at 1.93 Å
O ×2 at 0.9243 0.4042 0.1557; neighbours 1 P at 1.50 Å, 1 Li at 1.95 Å, 1 Sn at 2.20 Å
O ×2 at 0.7561 0.2226 0.3270; neighbours 2 P at 1.57–1.63 Å
O ×2 at 0.6438 0.3992 0.8613; neighbours 1 P at 1.54 Å, 1 Li at 2.16 Å, 1 Sn at 2.17 Å
O ×2 at 0.3981 0.7768 0.4344; neighbours 1 P at 1.50 Å, 2 Sn at 2.33–2.82 Å
O ×2 at 0.9784 0.6299 0.8547; neighbours 1 P at 1.49 Å, 1 Li at 1.89 Å, 1 Sn at 2.37 Å
Volume 228.2 Å³ per formula unit, formation energy -3511 kJ/mol

LiSn2P3O12
Space group P2_12_12 (No. 18), 72 atoms in the conventional cell
Cell: a = 8.722 Å, b = 12.033 Å, c = 8.626 Å
Li ×4 at 0.4705 0.6749 0.5394; neighbours 4 O at 1.90–1.98 Å
Sn ×4 at 0.2148 0.1217 0.9994; neighbours 6 O at 1.98–2.03 Å
Sn ×4 at 0.7923 0.6143 0.4999; neighbours 6 O at 1.96–2.06 Å
P ×2 at 0.0000 0.5000 0.2063; neighbours 4 O at 1.51–1.53 Å
P ×4 at 0.1414 0.8551 0.1455; neighbours 4 O at 1.51–1.56 Å
P ×2 at 0.0000 0.0000 0.7110; neighbours 4 O at 1.50–1.55 Å
P ×4 at 0.1421 0.6505 0.6482; neighbours 4 O at 1.50–1.55 Å
O ×4 at 0.3938 0.5725 0.1963; neighbours 1 P at 1.50 Å, 1 Sn at 2.02 Å
O ×4 at 0.6474 0.8351 0.1788; neighbours 1 P at 1.50 Å, 1 Sn at 2.03 Å
O ×4 at 0.0934 0.5776 0.1067; neighbours 1 P at 1.51 Å, 1 Sn at 1.98 Å
O ×4 at 0.9781 0.8230 0.1017; neighbours 1 P at 1.52 Å, 1 Sn at 2.01 Å
O ×4 at 0.1796 0.9730 0.0996; neighbours 1 P at 1.51 Å, 1 Sn at 2.01 Å
O ×4 at 0.2613 0.7770 0.0798; neighbours 1 P at 1.52 Å, 1 Sn at 2.00 Å
O ×4 at 0.6024 0.0742 0.6932; neighbours 1 P at 1.53 Å, 1 Sn at 1.96 Å
O ×4 at 0.6455 0.6540 0.6738; neighbours 1 P at 1.56 Å, 1 Li at 1.93 Å, 1 Sn at 2.03 Å
O ×4 at 0.0881 0.9215 0.6005; neighbours 1 P at 1.55 Å, 1 Li at 1.96 Å, 1 Sn at 2.03 Å
O ×4 at 0.9844 0.6877 0.5865; neighbours 1 P at 1.54 Å, 1 Li at 1.98 Å, 1 Sn at 2.04 Å
O ×4 at 0.1732 0.5317 0.5999; neighbours 1 P at 1.51 Å, 1 Sn at 1.98 Å
O ×4 at 0.2659 0.7235 0.5704; neighbours 1 P at 1.55 Å, 1 Li at 1.90 Å, 1 Sn at 2.06 Å
Volume 226.3 Å³ per formula unit, formation energy -4127 kJ/mol